Crystal structures (calculated, machine-learned potential, ±0.05 eV per atom)

LiMnP2O7
Space group P1 (No. 1), 88 atoms in the conventional cell
Cell: a = 9.539 Å, b = 9.631 Å, c = 10.814 Å, α = 99.39 °, β = 90.45 °, γ = 90.11 °
Li: neighbours 4 to 5 O at 1.76–2.29 Å
Mn: neighbours 6 O at 1.84–2.63 Å
P: neighbours 4 O at 1.45–1.60 Å
O: neighbours 1 to 2 P at 1.45–1.60 Å, 0 to 2 Li at 1.76–2.29 Å, 0 to 2 Mn at 1.84–2.63 Å
Volume 122.5 Å³ per formula unit, formation energy -26.41 eV per formula unit

Mn2B
Space group I4/mcm (No. 140), 12 atoms in the conventional cell
Cell: a = 5.081 Å, c = 4.193 Å
Mn ×8 at 0.6626 0.1626 0.0000
B ×4 at 0.5000 0.5000 0.2500
Volume 27.1 Å³ per formula unit, formation energy -1.00 eV per formula unit
Same arrangement of atoms: Co2B, Ni2B, Ta2B, Th2Ge

K2PbBr4O
Space group P2_12_12 (No. 18), 16 atoms in the conventional cell
Cell: a = 8.182 Å, b = 13.362 Å, c = 4.455 Å
K ×4 at 0.4109 0.6786 0.4961
Pb ×2 at 0.0000 0.5000 0.0144
Br ×4 at 0.1283 0.7069 0.0006
Br ×4 at 0.7608 0.5509 0.5160
O ×2 at 0.0000 0.0000 0.8554
Volume 243.5 Å³ per formula unit, formation energy -8.47 eV per formula unit

BaMg3
Space group Pm (No. 6), 4 atoms in the conventional cell
Cell: a = 3.455 Å, b = 5.117 Å, c = 7.173 Å, β = 103.92 °
Ba ×1 at 0.8216 0.5000 0.1407
Mg ×1 at 0.5642 0.5000 0.6353
Mg ×1 at 0.4589 0.0000 0.4137
Mg ×1 at 0.1553 0.0000 0.8103
Volume 123.1 Å³ per formula unit, formation energy 0.13 eV per formula unit

LiMnP2O7
Space group P2_1/m (No. 11), 44 atoms in the conventional cell
Cell: a = 6.518 Å, b = 8.267 Å, c = 8.937 Å, β = 102.11 °
Li ×4 at 0.2144 0.0823 0.7609
Mn ×4 at 0.7455 0.5660 0.7517
P ×2 at 0.5053 0.2500 0.0524
P ×2 at 0.0571 0.7500 0.0287
P ×2 at 0.4167 0.7500 0.4659
P ×2 at 0.0069 0.2500 0.4478
O ×4 at 0.5930 0.0988 0.6290
O ×4 at 0.4831 0.0949 0.1448
O ×2 at 0.7492 0.2500 0.0515
O ×2 at 0.1264 0.2500 0.1167
O ×4 at 0.9504 0.0989 0.8810
O ×2 at 0.3784 0.2500 0.8937
O ×2 at 0.6086 0.7500 0.5958
O ×4 at 0.9686 0.5945 0.6433
O ×2 at 0.1220 0.2500 0.6100
O ×2 at 0.2374 0.7500 0.5599
Volume 117.7 Å³ per formula unit, formation energy -26.81 eV per formula unit

Eu2AgSi3
Space group Fddd (No. 70), 96 atoms in the conventional cell, origin choice 2
Cell: a = 8.380 Å, b = 14.527 Å, c = 17.647 Å
Eu ×16 at 0.8750 0.8750 0.2507
Eu ×16 at 0.3750 0.8750 0.2504
Si ×16 at 0.8750 0.5367 0.8750
Si ×32 at 0.6169 0.4558 0.3733
Ag ×16 at 0.8750 0.7082 0.8750
Volume 134.3 Å³ per formula unit, formation energy -3.12 eV per formula unit


Crystal structures (±0.03 eV/atom)

SrCaHfSnO6
Space group F-43m (No. 216), 40 atoms in the conventional cell
Cell: a = 8.102 Å
Sr ×4 at 0.7500 0.7500 0.2500
Ca ×4 at 0.2500 0.7500 0.2500
Hf ×4 at 0.0000 0.5000 0.0000
Sn ×4 at 0.0000 0.0000 0.0000
O ×24 at 0.2484 0.0000 0.0000
Volume 133.0 Å³ per formula unit, formation energy -3.086 eV/atom

Ti2P2SO12
Space group P1 (No. 1), 34 atoms in the conventional cell
Cell: a = 8.369 Å, b = 8.389 Å, c = 8.723 Å, α = 89.88 °, β = 61.35 °, γ = 60.08 °
Ti ×1 at 0.2881 0.3530 0.0772
Ti ×1 at 0.2877 0.8512 0.5683
Ti ×1 at 0.7315 0.6349 0.9229
Ti ×1 at 0.6994 0.1424 0.4316
P ×1 at 0.2191 0.2477 0.7471
P ×1 at 0.7812 0.9665 0.7490
P ×1 at 0.4969 0.4690 0.2526
P ×1 at 0.7862 0.7429 0.2522
S ×1 at 0.5045 0.5335 0.7502
S ×1 at 0.2161 0.0342 0.2502
O ×1 at 0.2148 0.2912 0.9179
O ×1 at 0.3809 0.5042 0.9217
O ×1 at 0.5790 0.1285 0.9279
O ×1 at 0.3309 0.6542 0.4161
O ×1 at 0.2513 0.0116 0.4006
O ×1 at 0.6011 0.7404 0.4111
O ×1 at 0.7949 0.7076 0.0754
O ×1 at 0.6202 0.5089 0.0792
O ×1 at 0.4110 0.8851 0.0775
O ×1 at 0.6625 0.3555 0.5958
O ×1 at 0.7476 0.9995 0.5923
O ×1 at 0.3962 0.2592 0.5832
O ×1 at 0.0050 0.5887 0.2235
O ×1 at 0.3668 0.4044 0.2292
O ×1 at 0.1659 0.2263 0.2359
O ×1 at 0.3381 0.6842 0.7212
O ×1 at 0.9822 0.9643 0.7089
O ×1 at 0.2586 0.0507 0.7071
O ×1 at 0.9996 0.4024 0.7723
O ×1 at 0.6242 0.6040 0.7683
O ×1 at 0.8168 0.7741 0.7705
O ×1 at 0.6629 0.3097 0.2864
O ×1 at 0.0286 0.0286 0.2907
O ×1 at 0.7503 0.9414 0.2863
Volume 221.3 Å³ per formula unit, formation energy -2.559 eV/atom

Ce2Se3
Space group I-42d (No. 122), 80 atoms in the conventional cell
Cell: a = 8.898 Å, c = 26.695 Å
Ce ×8 at 0.5000 0.0000 0.4163
Ce ×8 at 0.7500 0.3802 0.3750
Ce ×16 at 0.3657 0.2577 0.2896
Se ×16 at 0.1744 0.9274 0.4330
Se ×16 at 0.5734 0.6797 0.3963
Se ×16 at 0.6725 0.4197 0.2659
Volume 132.1 Å³ per formula unit, formation energy -2.250 eV/atom

Pb5As3O12F
Space group P6_3/m (No. 176), 42 atoms in the conventional cell
Cell: a = 10.075 Å, c = 7.450 Å
As ×6 at 0.0289 0.6262 0.7500
Pb ×4 at 0.6667 0.3333 0.5055
Pb ×6 at 0.2426 0.9955 0.7500
O ×6 at 0.4932 0.3316 0.7500
O ×6 at 0.1225 0.5254 0.7500
O ×12 at 0.0909 0.7444 0.5704
F ×2 at 0.0000 0.0000 0.7500
Volume 327.4 Å³ per formula unit, formation energy -1.525 eV/atom

Na6Zn4Ta2P6S3O36
Space group Cc (No. 9), 228 atoms in the conventional cell
Cell: a = 14.991 Å, b = 8.698 Å, c = 22.025 Å, β = 92.74 °
Na ×4 at 0.3200 0.3016 0.2384
Na ×4 at 0.1706 0.8861 0.5929
Na ×4 at 0.4873 0.8106 0.5903
Na ×4 at 0.4921 0.5132 0.4877
Na ×4 at 0.5894 0.1221 0.8165
Na ×4 at 0.3670 0.9127 0.1686
Ta ×4 at 0.6794 0.0068 0.9738
Ta ×4 at 0.3278 0.9876 0.3230
Zn ×4 at 0.5054 0.4669 0.3482
Zn ×4 at 0.9825 0.0168 0.6633
Zn ×4 at 0.6611 0.0203 0.6841
Zn ×4 at 0.3440 0.0219 0.0167
P ×4 at 0.4967 0.1723 0.2497
P ×4 at 0.1397 0.1136 0.2452
P ×4 at 0.8202 0.1431 0.5899
P ×4 at 0.3413 0.7227 0.9181
P ×4 at 0.1851 0.1397 0.9297
P ×4 at 0.4803 0.1644 0.9231
S ×4 at 0.8471 0.1336 0.2520
S ×4 at 0.6697 0.7191 0.5823
S ×4 at 0.5300 0.1514 0.5703
O ×4 at 0.5249 0.2645 0.3044
O ×4 at 0.8832 0.0109 0.2906
O ×4 at 0.5736 0.6081 0.2944
O ×4 at 0.4684 0.7291 0.6942
O ×4 at 0.1037 0.9550 0.6850
O ×4 at 0.3977 0.3539 0.6960
O ×4 at 0.6411 0.8315 0.6265
O ×4 at 0.5844 0.1607 0.6269
O ×4 at 0.7726 0.0957 0.6456
O ×4 at 0.6917 0.1966 0.0254
O ×4 at 0.7636 0.9113 0.0314
O ×4 at 0.5778 0.9508 0.0276
O ×4 at 0.3432 0.8299 0.9706
O ×4 at 0.2245 0.0960 0.9912
O ×4 at 0.4413 0.1488 0.9847
O ×4 at 0.3112 0.1880 0.3579
O ×4 at 0.4341 0.9495 0.3761
O ×4 at 0.2556 0.8845 0.3804
O ×4 at 0.4239 0.3666 0.4093
O ×4 at 0.4769 0.6762 0.3992
O ×4 at 0.1010 0.9430 0.4138
O ×4 at 0.5944 0.6180 0.5662
O ×4 at 0.5193 0.3020 0.5445
O ×4 at 0.9123 0.0676 0.5872
O ×4 at 0.5597 0.9572 0.7348
O ×4 at 0.6732 0.2219 0.7389
O ×4 at 0.7521 0.8866 0.7396
O ×4 at 0.7622 0.1032 0.9236
O ×4 at 0.6700 0.8192 0.9289
O ×4 at 0.5798 0.1040 0.9254
O ×4 at 0.2482 0.8682 0.1025
O ×4 at 0.3285 0.1814 0.0882
O ×4 at 0.4453 0.9271 0.0820
O ×4 at 0.4045 0.0838 0.2623
O ×4 at 0.3604 0.7869 0.2822
O ×4 at 0.2274 0.0177 0.2649
Volume 717.2 Å³ per formula unit, formation energy -2.326 eV/atom

Li7CoMn4O12
Space group P1 (No. 1), 24 atoms in the conventional cell
Cell: a = 2.878 Å, b = 7.624 Å, c = 9.967 Å, α = 110.70 °, β = 91.58 °, γ = 97.89 °
Li ×1 at 0.2088 0.3481 0.9131
Li ×1 at 0.7972 0.6671 0.5990
Li ×1 at 0.5063 0.9996 0.2507
Li ×1 at 0.8414 0.6578 0.0679
Li ×1 at 0.4563 0.9854 0.7509
Li ×1 at 0.1538 0.3319 0.4169
Li ×1 at 0.3242 0.6639 0.8326
Mn ×1 at 0.9689 0.9861 0.9922
Mn ×1 at 0.6778 0.3409 0.6729
Mn ×1 at 0.3558 0.6744 0.3349
Mn ×1 at 0.6515 0.3321 0.1683
Co ×1 at 0.0318 0.0059 0.5006
O ×1 at 0.5318 0.1503 0.9696
O ×1 at 0.2255 0.4781 0.6279
O ×1 at 0.9748 0.8405 0.3031
O ×1 at 0.2807 0.5028 0.1328
O ×1 at 0.9057 0.8468 0.8044
O ×1 at 0.5854 0.1576 0.4718
O ×1 at 0.7516 0.4829 0.8602
O ×1 at 0.4742 0.8531 0.5326
O ×1 at 0.0315 0.1640 0.1983
O ×1 at 0.4225 0.8497 0.0351
O ×1 at 0.1190 0.1799 0.6955
O ×1 at 0.7234 0.5010 0.3686
Volume 202.0 Å³ per formula unit, formation energy -2.094 eV/atom